# Crystal structure (calculated, ±0.05 eV per atom)

Pt3Hg
Space group Pm-3m (No. 221), 4 atoms in the conventional cell
Cell: a = 3.990 Å
Hg ×1 at 0.0000 0.0000 0.0000
Pt ×3 at 0.0000 0.5000 0.5000
Volume 63.5 Å³ per formula unit, formation energy -0.07 eV per formula unit
Same arrangement of atoms: Ni3Si, Pr3Er, LiTb3, LuPb3